Relaxed crystal structures (computed, ±0.05 eV per atom)

YbAgSn
Space group P-3m1 (No. 164), 6 atoms in the conventional cell
Cell: a = 4.657 Å, c = 8.209 Å
Yb ×2 at 0.0000 0.0000 0.7819
Ag ×2 at 0.6667 0.3333 0.9776
Sn ×2 at 0.3333 0.6667 0.4277
Volume 77.1 Å³ per formula unit, formation energy -1.06 eV per formula unit
Same arrangement of atoms: DyCuTl, ErCuTl

YbAgSn
Space group P-6m2 (No. 187), 9 atoms in the conventional cell
Cell: a = 4.774 Å, c = 10.678 Å
Yb ×1 at 0.3333 0.6667 0.0000
Yb ×2 at 0.3333 0.6667 0.6674
Ag ×2 at 0.6667 0.3333 0.8092
Ag ×1 at 0.0000 0.0000 0.5000
Sn ×2 at 0.0000 0.0000 0.8534
Sn ×1 at 0.6667 0.3333 0.5000
Volume 70.2 Å³ per formula unit, formation energy -1.75 eV per formula unit

Sr3Ag
Space group Pm-3m (No. 221), 4 atoms in the conventional cell
Cell: a = 5.440 Å
Sr ×3 at 0.0000 0.5000 0.5000
Ag ×1 at 0.0000 0.0000 0.0000
Volume 160.9 Å³ per formula unit, formation energy 0.44 eV per formula unit
Same arrangement of atoms: TmPb3, PmGd3, Tb3Sc, NaAl3

SrAg5
Space group P6/mmm (No. 191), 6 atoms in the conventional cell
Cell: a = 5.649 Å, c = 4.593 Å
Sr ×1 at 0.0000 0.0000 0.0000
Ag ×2 at 0.6667 0.3333 0.0000
Ag ×3 at 0.5000 0.0000 0.5000
Volume 126.9 Å³ per formula unit, formation energy -0.87 eV per formula unit
Same arrangement of atoms: PuNi5, DyNi5, ErNi5, YbCu5

TbAg2
Space group I4/mmm (No. 139), 6 atoms in the conventional cell
Cell: a = 3.683 Å, c = 9.251 Å
Tb ×2 at 0.0000 0.0000 0.0000
Ag ×4 at 0.0000 0.0000 0.3269
Volume 62.7 Å³ per formula unit, formation energy -0.79 eV per formula unit
Same arrangement of atoms: DyAu2, DyAg2, TiAu2, TmAu2

TbAg
Space group Pm-3m (No. 221), 2 atoms in the conventional cell
Cell: a = 3.610 Å
Tb ×1 at 0.5000 0.5000 0.5000
Ag ×1 at 0.0000 0.0000 0.0000
Volume 47.0 Å³ per formula unit, formation energy -0.54 eV per formula unit
Same arrangement of atoms: YbRu, YRh, MnIr, IrAl